# Crystal structures (calculated, ±0.03 eV/atom)

In2RuTe9Cl8
Space group C2/c (No. 15), 80 atoms in the conventional cell
Cell: a = 20.300 Å, b = 11.778 Å, c = 10.194 Å, β = 92.44 °
In ×8; neighbours 4 Cl at 2.35–2.37 Å
Te ×4; neighbours 2 Te at 2.74 Å
Te ×8; neighbours 1 Ru at 2.63 Å, 2 Te at 2.74–2.81 Å
Te ×8; neighbours 1 Ru at 2.66 Å, 2 Te at 2.74–2.81 Å
Te ×8; neighbours 2 Te at 2.74 Å
Te ×8; neighbours 1 Ru at 2.65 Å, 2 Te at 2.74–2.81 Å
Ru ×4; neighbours 6 Te at 2.63–2.66 Å
Cl ×8; neighbours 1 In at 2.36 Å
Cl ×8; neighbours 1 In at 2.37 Å
Cl ×8; neighbours 1 In at 2.37 Å
Cl ×8; neighbours 1 In at 2.35 Å
Volume 608.8 Å³ per formula unit, formation energy -0.670 eV/atom

In5Se5Cl
Space group P2_1/m (No. 11), 22 atoms in the conventional cell
Cell: a = 9.183 Å, b = 4.071 Å, c = 15.269 Å, β = 92.93 °
In ×2; neighbours 3 Se at 2.63–2.66 Å, 1 In at 2.75 Å
In ×2; neighbours 3 Cl at 3.09–3.21 Å, 5 Se at 3.32–3.44 Å
In ×2; neighbours 5 Se at 2.63–3.60 Å, 1 In at 2.75 Å
In ×2; neighbours 4 Se at 2.60–2.67 Å, 2 Cl at 2.93 Å
In ×2; neighbours 6 Se at 2.72–2.78 Å
Se ×2; neighbours 5 In at 2.60–3.44 Å
Se ×2; neighbours 4 In at 2.65–3.32 Å
Se ×2; neighbours 4 In at 2.63–2.78 Å
Se ×2; neighbours 5 In at 2.63–3.60 Å
Se ×2; neighbours 5 In at 2.66–3.39 Å
Cl ×2; neighbours 5 In at 2.93–3.21 Å
Volume 285.0 Å³ per formula unit, formation energy -0.712 eV/atom